# Crystal structures (computed, machine-learned potential, ±3 kJ/mol per atom)

Bi2N3Cl9
Space group Pc (No. 7), 56 atoms in the conventional cell
Cell: a = 7.026 Å, b = 12.378 Å, c = 18.531 Å, β = 93.42 °
Bi ×2 at 0.2406 0.4949 0.4996; neighbours 6 Cl at 2.36–3.36 Å
Bi ×2 at 0.8049 0.0308 0.4896; neighbours 5 Cl at 2.37–2.45 Å
Bi ×2 at 0.2980 0.8403 0.3025; neighbours 3 Cl at 2.43 Å
Bi ×2 at 0.7796 0.6570 0.6808; neighbours 5 Cl at 2.36–2.46 Å
N ×2 at 0.1843 0.8346 0.5908
N ×2 at 0.6721 0.6476 0.3572
N ×2 at 0.2855 0.4464 0.7838
N ×2 at 0.7621 0.0064 0.2737
N ×2 at 0.2782 0.7853 0.8933
N ×2 at 0.7126 0.6993 0.0794
Cl ×2 at 0.2566 0.6810 0.4567; neighbours 1 Bi at 2.44 Å
Cl ×2 at 0.6461 0.8250 0.6350; neighbours 1 Bi at 2.41 Å
Cl ×2 at 0.2708 0.0210 0.2506; neighbours 1 Bi at 2.44 Å
Cl ×2 at 0.8320 0.4690 0.7076; neighbours 1 Bi at 2.40 Å
Cl ×2 at 0.1578 0.3297 0.5584; neighbours 1 Bi at 2.40 Å
Cl ×2 at 0.7691 0.1821 0.4116; neighbours 1 Bi at 2.37 Å
Cl ×2 at 0.5222 0.4371 0.4477; neighbours 1 Bi at 2.36 Å
Cl ×2 at 0.9916 0.5376 0.9069; neighbours 1 Bi at 2.41 Å
Cl ×2 at 0.9792 0.0664 0.6012; neighbours 1 Bi at 2.38 Å
Cl ×2 at 0.5079 0.9384 0.0457; neighbours 1 Bi at 2.42 Å
Cl ×2 at 0.9863 0.7764 0.2558; neighbours 1 Bi at 2.44 Å
Cl ×2 at 0.4750 0.2314 0.7046; neighbours 1 Bi at 2.43 Å
Cl ×2 at 0.5561 0.6642 0.7751; neighbours 1 Bi at 2.42 Å
Cl ×2 at 0.0614 0.2747 0.2401; neighbours 1 Bi at 2.36 Å
Cl ×2 at 0.8461 0.6159 0.5550; neighbours 2 Bi at 2.46–3.36 Å
Cl ×2 at 0.3436 0.4364 0.1190; neighbours 1 Bi at 2.44 Å
Cl ×2 at 0.6757 0.8641 0.4407; neighbours 1 Bi at 2.41 Å
Cl ×2 at 0.1045 0.0214 0.9374; neighbours 1 Bi at 2.45 Å
Volume 402.2 Å³ per formula unit, formation energy 830 kJ/mol

---

RbEu2Cl5
Space group P2_1/c (No. 14), 32 atoms in the conventional cell
Cell: a = 8.910 Å, b = 7.811 Å, c = 12.530 Å, β = 90.21 °
Rb ×4 at 0.0103 0.9452 0.3334; neighbours 9 Cl at 3.19–3.77 Å
Eu ×4 at 0.5012 0.9745 0.3228; neighbours 8 Cl at 2.94–3.06 Å
Eu ×4 at 0.7479 0.9311 0.0065; neighbours 7 Cl at 2.86–3.01 Å
Cl ×4 at 0.0368 0.8261 0.0814; neighbours 2 Eu at 2.86–2.92 Å, 3 Rb at 3.19–3.77 Å
Cl ×4 at 0.7112 0.1666 0.1839; neighbours 3 Eu at 2.90–3.06 Å, 2 Rb at 3.31–3.68 Å
Cl ×4 at 0.7258 0.6909 0.2828; neighbours 3 Eu at 2.95–3.03 Å, 2 Rb at 3.28–3.37 Å
Cl ×4 at 0.7128 0.5485 0.0025; neighbours 3 Eu at 2.94–3.01 Å, 2 Rb at 3.31–3.40 Å
Cl ×4 at 0.5394 0.3386 0.4001; neighbours 4 Eu at 2.91–3.02 Å
Volume 218.0 Å³ per formula unit, formation energy -2105 kJ/mol

---

Li2Cu2S3O12
Space group C2/c (No. 15), 76 atoms in the conventional cell
Cell: a = 13.156 Å, b = 8.324 Å, c = 9.053 Å, β = 120.14 °
Li ×8 at 0.7297 0.4061 0.0450; neighbours 5 O at 1.98–2.35 Å
Cu ×8 at 0.8829 0.2516 0.4701; neighbours 5 O at 1.94–2.13 Å
S ×8 at 0.8523 0.6074 0.3272; neighbours 4 O at 1.45–1.49 Å
S ×4 at 0.0000 0.0457 0.2500; neighbours 4 O at 1.45–1.49 Å
O ×8 at 0.5867 0.4446 0.3947; neighbours 1 S at 1.49 Å, 1 Cu at 1.96 Å, 1 Li at 2.09 Å
O ×8 at 0.8213 0.6847 0.4436; neighbours 1 S at 1.46 Å, 2 Li at 1.98 Å
O ×8 at 0.8219 0.4338 0.3104; neighbours 1 S at 1.49 Å, 1 Cu at 1.97 Å, 1 Li at 2.09 Å
O ×8 at 0.7820 0.6693 0.1497; neighbours 1 S at 1.49 Å, 1 Cu at 2.00 Å, 1 Li at 2.35 Å
O ×8 at 0.9320 0.1424 0.3019; neighbours 1 S at 1.45 Å, 1 Cu at 2.13 Å
O ×8 at 0.9758 0.6282 0.3807; neighbours 1 S at 1.45 Å, 1 Cu at 1.94 Å
Volume 214.3 Å³ per formula unit, formation energy -2976 kJ/mol

---

K2NClO3
Space group Pnma (No. 62), 28 atoms in the conventional cell
Cell: a = 7.571 Å, b = 5.624 Å, c = 9.955 Å
K ×4 at 0.4781 0.7500 0.3044; neighbours 6 O at 2.70–2.85 Å, 3 N at 2.95–2.98 Å, 3 Cl at 3.31–3.42 Å
K ×4 at 0.8347 0.2500 0.4030; neighbours 2 N at 2.84–3.19 Å, 9 O at 2.85–3.27 Å, 4 Cl at 3.27–3.41 Å
N ×4 at 0.9593 0.2500 0.0969; neighbours 1 Cl at 1.43 Å, 5 K at 2.84–3.19 Å
Cl ×4 at 0.7273 0.7500 0.5779; neighbours 1 N at 1.43 Å, 3 O at 1.51 Å, 7 K at 3.27–3.42 Å
O ×4 at 0.2094 0.2500 0.5659; neighbours 1 Cl at 1.51 Å, 5 K at 2.70–3.27 Å
O ×8 at 0.3217 0.5393 0.8626; neighbours 1 Cl at 1.51 Å, 5 K at 2.78–3.13 Å
Volume 106.0 Å³ per formula unit, formation energy -372 kJ/mol

---

Cs2MgO2
Space group P2_1/c (No. 14), 40 atoms in the conventional cell
Cell: a = 9.931 Å, b = 6.646 Å, c = 16.282 Å, β = 118.20 °
Cs ×4 at 0.6494 0.3372 0.4693; neighbours 4 O at 2.84–3.15 Å
Cs ×4 at 0.5738 0.8659 0.3327; neighbours 4 O at 2.92–3.10 Å
Cs ×4 at 0.8130 0.0900 0.2354; neighbours 5 O at 2.93–3.85 Å
Cs ×4 at 0.9243 0.5717 0.3765; neighbours 8 O at 3.03–3.83 Å
Mg ×4 at 0.7485 0.6284 0.1239; neighbours 3 O at 1.87–1.93 Å
Mg ×4 at 0.0840 0.0513 0.4596; neighbours 4 O at 1.98–2.01 Å
O ×4 at 0.6428 0.6858 0.1908; neighbours 1 Mg at 1.87 Å, 5 Cs at 2.92–3.09 Å
O ×4 at 0.8711 0.1165 0.4297; neighbours 2 Mg at 1.98 Å, 6 Cs at 2.94–3.82 Å
O ×4 at 0.7697 0.7699 0.0273; neighbours 2 Mg at 1.93–1.99 Å, 5 Cs at 2.84–3.85 Å
O ×4 at 0.8879 0.4126 0.1409; neighbours 2 Mg at 1.92–2.01 Å, 5 Cs at 2.93–3.83 Å
Volume 118.4 Å³ per formula unit, formation energy -913 kJ/mol

---

Ag2MgBr2O4
Space group Pm (No. 6), 9 atoms in the conventional cell
Cell: a = 4.283 Å, b = 3.609 Å, c = 11.235 Å, β = 92.68 °
Mg ×1 at 0.9208 0.0000 0.3666; neighbours 4 O at 1.94–2.00 Å, 1 Br at 2.78 Å
Ag ×1 at 0.1669 0.5000 0.1307; neighbours 1 O at 2.47 Å, 5 Br at 2.77–2.97 Å
Ag ×1 at 0.6513 0.0000 0.8835; neighbours 5 Br at 2.80–2.83 Å
Br ×1 at 0.1462 0.5000 0.8658; neighbours 5 Ag at 2.80–2.97 Å
Br ×1 at 0.6594 0.0000 0.1354; neighbours 5 Ag at 2.77–2.83 Å, 1 Mg at 2.78 Å
O ×1 at 0.7759 0.5000 0.3975; neighbours 1 O at 1.58 Å, 2 Mg at 1.94 Å
O ×1 at 0.1906 0.0000 0.5804; neighbours 1 O at 1.20 Å
O ×1 at 0.1159 0.5000 0.3491; neighbours 1 O at 1.58 Å, 2 Mg at 2.00 Å, 1 Ag at 2.47 Å
O ×1 at 0.4667 0.0000 0.6064; neighbours 1 O at 1.20 Å
Volume 173.5 Å³ per formula unit, formation energy -553 kJ/mol

---

Li2Mn3OF6
Space group P1 (No. 1), 48 atoms in the conventional cell
Cell: a = 5.045 Å, b = 10.627 Å, c = 11.813 Å, α = 116.18 °, β = 101.18 °, γ = 90.07 °
Li ×1 at 0.0255 0.2519 0.9948; neighbours 4 F at 1.81–1.84 Å
Li ×1 at 0.1732 0.5261 0.2093; neighbours 4 F at 1.77–1.87 Å
Li ×1 at 0.4714 0.8145 0.8013; neighbours 3 F at 1.81–1.89 Å, 1 O at 1.87 Å
Li ×1 at 0.1831 0.8457 0.4945; neighbours 3 F at 1.81–1.97 Å, 1 O at 1.87 Å
Li ×1 at 0.4712 0.7497 0.0042; neighbours 4 F at 1.80–1.85 Å
Li ×1 at 0.5323 0.0198 0.2062; neighbours 4 F at 1.79–1.86 Å
Li ×1 at 0.8338 0.2953 0.7778; neighbours 3 F at 1.81–1.92 Å, 1 O at 1.89 Å
Li ×1 at 0.7942 0.3521 0.5008; neighbours 1 O at 1.81 Å, 3 F at 1.87–1.92 Å
Mn ×1 at 0.6130 0.3279 0.1966; neighbours 6 F at 2.06–2.29 Å
Mn ×1 at 0.3182 0.5338 0.5198; neighbours 2 O at 2.00 Å, 3 F at 2.18–2.38 Å
Mn ×1 at 0.4901 0.4757 0.9702; neighbours 6 F at 2.09–2.26 Å
Mn ×1 at 0.8343 0.8105 0.6538; neighbours 1 O at 2.00 Å, 5 F at 2.11–2.20 Å
Mn ×1 at 0.6884 0.6864 0.3348; neighbours 1 O at 2.00 Å, 5 F at 2.11–2.33 Å
Mn ×1 at 0.0511 0.8375 0.2167; neighbours 1 O at 2.01 Å, 5 F at 2.09–2.31 Å
Mn ×1 at 0.4178 0.1135 0.7807; neighbours 1 O at 2.05 Å, 5 F at 2.11–2.27 Å
Mn ×1 at 0.7230 0.0231 0.4958; neighbours 2 O at 2.02–2.07 Å, 3 F at 2.15–2.31 Å
Mn ×1 at 0.0020 0.9871 0.9914; neighbours 7 F at 2.11–2.56 Å
Mn ×1 at 0.1687 0.1915 0.3439; neighbours 1 O at 2.00 Å, 5 F at 2.12–2.23 Å
Mn ×1 at 0.3431 0.3054 0.6339; neighbours 2 O at 2.02–2.05 Å, 4 F at 2.21–2.30 Å
Mn ×1 at 0.8795 0.6197 0.7908; neighbours 1 O at 2.05 Å, 5 F at 2.11–2.32 Å
O ×1 at 0.6009 0.6694 0.6693; neighbours 1 Li at 1.87 Å, 3 Mn at 2.00–2.05 Å
O ×1 at 0.9077 0.8621 0.3716; neighbours 1 Li at 1.87 Å, 3 Mn at 2.00–2.07 Å
O ×1 at 0.5713 0.1514 0.6489; neighbours 1 Li at 1.89 Å, 3 Mn at 2.02–2.05 Å
O ×1 at 0.4311 0.3422 0.4911; neighbours 1 Li at 1.81 Å, 3 Mn at 2.00–2.02 Å
F ×1 at 0.8469 0.1832 0.0813; neighbours 1 Li at 1.84 Å, 2 Mn at 2.10–2.11 Å
F ×1 at 0.3085 0.3921 0.0766; neighbours 2 Li at 1.84 Å, 2 Mn at 2.15–2.20 Å
F ×1 at 0.4365 0.5162 0.3393; neighbours 1 Li at 1.87 Å, 3 Mn at 2.24–2.29 Å
F ×1 at 0.8209 0.5014 0.2011; neighbours 1 Li at 1.77 Å, 2 Mn at 2.10–2.12 Å
F ×1 at 0.0261 0.6763 0.4953; neighbours 1 Li at 1.97 Å, 3 Mn at 2.18–2.33 Å
F ×1 at 0.3147 0.6871 0.2185; neighbours 1 Li at 1.80 Å, 2 Mn at 2.09–2.11 Å
F ×1 at 0.6754 0.9705 0.8123; neighbours 1 Li at 1.89 Å, 3 Mn at 2.11–2.35 Å
F ×1 at 0.5422 0.8288 0.5052; neighbours 1 Li at 1.81 Å, 3 Mn at 2.14–2.31 Å
F ×1 at 0.7290 0.6707 0.0804; neighbours 1 Li at 1.85 Å, 2 Mn at 2.11–2.20 Å
F ×1 at 0.2191 0.1028 0.9230; neighbours 1 Li at 1.82 Å, 2 Mn at 2.14–2.16 Å
F ×1 at 0.0894 0.9639 0.6485; neighbours 1 Li at 1.85 Å, 2 Mn at 2.11–2.12 Å
F ×1 at 0.2644 0.8855 0.0843; neighbours 2 Li at 1.80–1.83 Å, 2 Mn at 2.15–2.28 Å
F ×1 at 0.7198 0.3012 0.9220; neighbours 2 Li at 1.81–1.88 Å, 2 Mn at 2.11–2.27 Å
F ×1 at 0.3978 0.0150 0.3402; neighbours 1 Li at 1.86 Å, 3 Mn at 2.18–2.31 Å
F ×1 at 0.8850 0.0174 0.2029; neighbours 1 Li at 1.79 Å, 3 Mn at 2.14–2.56 Å
F ×1 at 0.2005 0.3029 0.8028; neighbours 1 Li at 1.81 Å, 3 Mn at 2.23–2.26 Å
F ×1 at 0.9654 0.1885 0.4941; neighbours 1 Li at 1.92 Å, 3 Mn at 2.15–2.23 Å
F ×1 at 0.3700 0.1699 0.1942; neighbours 1 Li at 1.84 Å, 2 Mn at 2.06–2.13 Å
F ×1 at 0.6510 0.4605 0.8021; neighbours 1 Li at 1.92 Å, 3 Mn at 2.11–2.23 Å
F ×1 at 0.2138 0.5986 0.9200; neighbours 1 Li at 1.83 Å, 2 Mn at 2.09–2.13 Å
F ×1 at 0.9001 0.3485 0.3565; neighbours 1 Li at 1.87 Å, 2 Mn at 2.07–2.12 Å
F ×1 at 0.0600 0.4770 0.6422; neighbours 1 Li at 1.88 Å, 3 Mn at 2.12–2.38 Å
F ×1 at 0.7145 0.8133 0.9399; neighbours 2 Li at 1.83–1.85 Å, 2 Mn at 2.13–2.32 Å
F ×1 at 0.1240 0.8107 0.8191; neighbours 1 Li at 1.81 Å, 3 Mn at 2.20–2.27 Å
Volume 138.7 Å³ per formula unit, formation energy -3268 kJ/mol

---

MoWSe2S2
Space group P3m1 (No. 156), 12 atoms in the conventional cell
Cell: a = 3.212 Å, c = 34.013 Å
Mo ×1 at 0.3333 0.6667 0.1011; neighbours 6 S at 2.41 Å
Mo ×1 at 0.6667 0.3333 0.2796; neighbours 6 S at 2.41 Å
W ×1 at 0.3333 0.6667 0.4649; neighbours 6 Se at 2.51 Å
W ×1 at 0.6667 0.3333 0.6574; neighbours 6 Se at 2.51 Å
Se ×1 at 0.3333 0.6667 0.7072; neighbours 3 W at 2.51 Å
Se ×1 at 0.6667 0.3333 0.4150; neighbours 3 W at 2.51 Å
Se ×1 at 0.6667 0.3333 0.5147; neighbours 3 W at 2.51 Å
Se ×1 at 0.3333 0.6667 0.6075; neighbours 3 W at 2.51 Å
S ×1 at 0.3333 0.6667 0.3250; neighbours 3 Mo at 2.41 Å
S ×1 at 0.6667 0.3333 0.0557; neighbours 3 Mo at 2.41 Å
S ×1 at 0.6667 0.3333 0.1465; neighbours 3 Mo at 2.41 Å
S ×1 at 0.3333 0.6667 0.2343; neighbours 3 Mo at 2.41 Å
Volume 151.9 Å³ per formula unit, formation energy -443 kJ/mol


# BiC4S2Cl3O2 polymorphs (±8 kJ/mol)

1) P1, 261.1 Å³ per formula unit, energy above the lowest 0.0 kJ/mol
   Bi: 1 C at 2.22–2.24 Å, 4 Cl at 2.53–3.23 Å, 1 O at 2.71 Å
   C: 1 to 2 C at 1.22–1.30 Å, 0 to 1 S at 1.61–1.70 Å, 0 to 1 Bi at 2.22–2.24 Å
   S: 1 O at 1.47–1.49 Å, 1 C at 1.61–1.70 Å, 0 to 1 Cl at 2.09 Å
   Cl: 0 to 1 S at 2.09 Å, 0 to 2 Bi at 2.53–3.23 Å
   O: 1 S at 1.47–1.49 Å, 0 to 1 Bi at 2.71 Å

2) P1, 254.6 Å³ per formula unit, energy above the lowest 106.8 kJ/mol
   Bi: 2 C at 2.23 Å, 2 Cl at 2.55–2.92 Å, 1 O at 2.83 Å
   C: 1 C at 1.22 Å, 0 to 1 Bi at 2.23 Å, 0 to 1 S at 1.71 Å
   S: 1 O at 1.47 Å, 1 C at 1.71 Å, 1 Cl at 2.06–2.08 Å
   Cl: 0 to 1 S at 2.06–2.08 Å, 0 to 2 Bi at 2.55–2.92 Å
   O: 1 S at 1.47 Å, 0 to 1 Bi at 2.83 Å


# Lowest-energy products of mixtures of solids, 0 K

BiCl3 + NdCl3: no products of lower energy found
BiI3 + 3 Li → Bi + 3 LiI   -663 ± 13 kJ/mol
Sb2S3 + H2S: no products of lower energy found
VF5 + NaF → NaVF6   -61 ± 6 kJ/mol


# BaBiClO2 polymorphs (±3 kJ/mol)

A) I4mm, 104.7 Å³ per formula unit, energy above the lowest 48.5 kJ/mol
   Ba: 4 O at 2.59 Å, 4 Cl at 3.24 Å
   Bi: 4 O at 2.21 Å
   Cl: 4 Ba at 3.24 Å
   O: 2 Bi at 2.21 Å, 2 Ba at 2.59 Å

B) Cmcm, 106.4 Å³ per formula unit, energy above the lowest 0.0 kJ/mol
   Ba: 4 O at 2.65 Å, 4 Cl at 3.26–3.38 Å
   Bi: 4 O at 2.17 Å
   Cl: 4 Ba at 3.26–3.38 Å
   O: 2 Bi at 2.17 Å, 2 Ba at 2.65 Å


# Bi3ClO4 polymorphs (±5 kJ/mol)

a) C2/c, 147.1 Å³ per formula unit, energy above the lowest 0.0 kJ/mol; a = 19.160 Å, b = 5.608 Å, c = 5.673 Å, β = 105.2 °
   Bi (0.647, 0.293, 0.934): 3 O at 2.09–2.11 Å, 2 Cl at 3.19–3.31 Å
   Bi (0.000, 0.707, 0.250): 8 O at 2.19–2.85 Å
   Cl (0.750, 0.750, 0.000): 4 Bi at 3.19–3.31 Å
   O (0.935, 0.568, 0.519): 3 Bi at 2.09–2.34 Å
   O (0.906, 0.961, 0.893): 4 Bi at 2.09–2.85 Å

b) P4/mmm, 135.3 Å³ per formula unit, energy above the lowest 8.0 kJ/mol; a = 3.887 Å, c = 8.954 Å
   Bi (0.500, 0.500, 0.713): 4 O at 2.23 Å, 4 Cl at 3.34 Å
   Bi (0.000, 0.000, 0.000): 8 O at 2.45 Å
   Cl (0.000, 0.000, 0.500): 8 Bi at 3.34 Å
   O (0.500, 0.000, 0.166): 4 Bi at 2.23–2.45 Å


# Lowest-energy products of mixtures of solids, 0 K

BiCl3 + La -> Bi + LaCl3
Formation energies (kcal/mol): BiCl3 -93; La 0; Bi 0; LaCl3 -257.
ΔE = 1×(0) + 1×(-257) − 1×(-93) − 1×(0) = -164 ± 2 kcal/mol

PCl3 + EuCl2: no products of lower energy found

Tb2Se3 + MoSe2: no products of lower energy found

3 WO3 + Tl -> TlW3O9
Formation energies (kcal/mol): WO3 -203.4; Tl 0.0; TlW3O9 -622.2.
ΔE = 1×(-622.2) − 3×(-203.4) − 1×(0.0) ≈ -12 ± 6 kcal/mol


# R2LiBiCl6 (Fm-3m), R = K, Rb and Cs (±3 kJ/mol per atom)

| compound | a (Å) | volume per formula unit (Å³) | R–Cl distance (Å) | formation energy (kJ/mol) |
| --- | --- | --- | --- | --- |
| K2LiBiCl6 | 10.293 | 272.6 | 3.64 | −1652 |
| Rb2LiBiCl6 | 10.342 | 276.5 | 3.66 | −1700 |
| Cs2LiBiCl6 | 10.448 | 285.1 | 3.69 | −1758 |